# Relaxed crystal structures (calculated, ±0.05 eV/atom)

AgCu6VMo5O24
Space group P1 (No. 1), 37 atoms in the conventional cell
Cell: a = 8.021 Å, b = 8.231 Å, c = 9.029 Å, α = 116.47 °, β = 92.62 °, γ = 113.16 °
V ×1; neighbours 4 O at 1.69–1.79 Å
Cu ×1; neighbours 4 O at 1.90–1.98 Å
Cu ×1; neighbours 2 O at 1.87–1.90 Å
Cu ×1; neighbours 4 O at 1.91–2.27 Å
Cu ×1; neighbours 2 O at 1.81–1.83 Å
Cu ×1; neighbours 3 O at 1.91–2.02 Å
Cu ×1; neighbours 4 O at 1.92–2.01 Å
Ag ×1; neighbours 4 O at 2.31–2.55 Å
Mo ×1; neighbours 7 O at 1.75–2.75 Å
Mo ×1; neighbours 5 O at 1.76–2.53 Å
Mo ×1; neighbours 6 O at 1.76–2.08 Å
Mo ×1; neighbours 6 O at 1.72–2.24 Å
Mo ×1; neighbours 5 O at 1.75–1.99 Å
O ×1; neighbours 1 V at 1.79 Å, 1 Mo at 1.96 Å, 1 Ag at 2.55 Å
O ×1; neighbours 1 Mo at 1.81 Å, 1 Cu at 1.92 Å, 1 Ag at 2.38 Å
O ×1; neighbours 1 V at 1.71 Å, 2 Cu at 1.87–1.92 Å
O ×1; neighbours 1 V at 1.69 Å, 1 Cu at 1.90 Å, 1 Mo at 2.53 Å
O ×1; neighbours 1 O at 1.47 Å, 1 Mo at 1.94 Å, 1 Cu at 2.27 Å
O ×1; neighbours 1 O at 1.47 Å, 1 Mo at 1.97 Å, 1 Ag at 2.45 Å
O ×1; neighbours 1 O at 1.49 Å, 1 Cu at 1.96 Å, 2 Mo at 2.24–2.75 Å
O ×1; neighbours 1 O at 1.49 Å, 1 Mo at 1.91 Å
O ×1; neighbours 1 Mo at 1.76 Å, 1 Cu at 1.98 Å
O ×1; neighbours 2 Mo at 1.76–2.23 Å
O ×1; neighbours 1 Mo at 1.75 Å, 1 Cu at 1.81 Å
O ×1; neighbours 2 Mo at 1.76–2.17 Å
O ×1; neighbours 2 Mo at 1.83–1.99 Å
O ×1; neighbours 1 Mo at 1.72 Å, 1 Cu at 2.19 Å
O ×1; neighbours 1 Mo at 1.76 Å, 1 Cu at 1.95 Å
O ×1; neighbours 1 O at 1.47 Å, 1 Cu at 2.01 Å, 1 Mo at 2.08 Å
O ×1; neighbours 1 O at 1.47 Å, 2 Cu at 1.91–2.02 Å
O ×1; neighbours 1 V at 1.76 Å, 1 Cu at 1.93 Å, 1 Mo at 2.10 Å
O ×1; neighbours 2 Mo at 1.82–1.96 Å
O ×1; neighbours 1 Mo at 1.75 Å, 1 Cu at 1.83 Å
O ×1; neighbours 2 Mo at 1.87–1.98 Å
O ×1; neighbours 1 Mo at 1.75 Å, 1 Cu at 1.91 Å
O ×1; neighbours 2 Mo at 1.84–2.23 Å, 1 Cu at 1.92 Å
O ×1; neighbours 2 Cu at 1.90 Å, 1 Mo at 2.00 Å, 1 Ag at 2.31 Å
Volume 472.6 Å³ per formula unit, formation energy -1.255 eV/atom

PtH16C4N2Cl6
Space group C2/m (No. 12), 58 atoms in the conventional cell
Cell: a = 12.918 Å, b = 9.983 Å, c = 6.922 Å, β = 121.87 °
H ×8; neighbours 1 C at 1.08 Å
H ×8; neighbours 1 C at 1.09 Å
H ×4; neighbours 1 N at 1.02 Å
H ×4; neighbours 1 N at 1.02 Å
H ×8; neighbours 1 C at 1.09 Å
Pt ×2; neighbours 6 Cl at 2.32 Å
C ×8; neighbours 3 H at 1.08 Å, 1 N at 1.48 Å
N ×4; neighbours 2 H at 1.02 Å, 2 C at 1.48 Å
Cl ×8; neighbours 1 Pt at 2.32 Å
Cl ×4; neighbours 1 Pt at 2.33 Å
Volume 379.0 Å³ per formula unit, formation energy -0.421 eV/atom

Dy4Rh7Ge6
Space group Im-3m (No. 229), 34 atoms in the conventional cell
Cell: a = 8.298 Å
Dy ×8; neighbours 8 Rh at 2.93–3.59 Å, 6 Ge at 2.99 Å, 6 Dy at 4.15 Å
Ge ×12; neighbours 5 Rh at 2.55–2.66 Å, 4 Dy at 2.99 Å
Rh ×12; neighbours 4 Ge at 2.55 Å, 4 Rh at 2.93 Å, 4 Dy at 2.93 Å
Rh ×2; neighbours 6 Ge at 2.66 Å, 8 Dy at 3.59 Å
Volume 285.7 Å³ per formula unit, formation energy -1.014 eV/atom
Same arrangement of atoms: U4Tc7Ge6, Sc4Rh7Ge6, Lu4Ru7Ge6, Lu4Os7Ge6

MgUO4
Space group Imma (No. 74), 24 atoms in the conventional cell
Cell: a = 6.497 Å, b = 6.906 Å, c = 6.573 Å
Mg ×4; neighbours 6 O at 2.02–2.17 Å
U ×4; neighbours 8 O at 1.94–3.25 Å
O ×8; neighbours 1 Mg at 2.02 Å, 2 U at 2.15 Å
O ×8; neighbours 2 U at 1.94–3.25 Å, 2 Mg at 2.17 Å
Volume 73.7 Å³ per formula unit, formation energy -3.248 eV/atom

W2TeSe2S
Space group P3m1 (No. 156), 12 atoms in the conventional cell
Cell: a = 3.300 Å, c = 34.729 Å
Te ×1; neighbours 3 W at 2.68 Å, 6 Te at 3.30 Å
Te ×1; neighbours 3 W at 2.69 Å, 6 Te at 3.30 Å
W ×1; neighbours 6 Se at 2.53 Å
W ×1; neighbours 6 S at 2.44 Å
W ×1; neighbours 6 Se at 2.53 Å
W ×1; neighbours 6 Te at 2.68 Å, 6 W at 3.30 Å
Se ×1; neighbours 3 W at 2.53 Å
Se ×1; neighbours 3 W at 2.53 Å
Se ×1; neighbours 3 W at 2.53 Å
Se ×1; neighbours 3 W at 2.53 Å
S ×1; neighbours 3 W at 2.44 Å
S ×1; neighbours 3 W at 2.44 Å
Volume 163.8 Å³ per formula unit, formation energy -0.510 eV/atom

MgZn3O4
Space group Cm (No. 8), 16 atoms in the conventional cell
Cell: a = 11.738 Å, b = 3.252 Å, c = 5.617 Å, β = 118.58 °
Mg ×2; neighbours 4 O at 1.95 Å
Zn ×2; neighbours 4 O at 1.97–1.99 Å
Zn ×2; neighbours 4 O at 1.97 Å
Zn ×2; neighbours 4 O at 1.97 Å
O ×2; neighbours 3 Zn at 1.97 Å, 1 Mg at 1.97 Å
O ×2; neighbours 4 Zn at 1.97–1.99 Å
O ×2; neighbours 2 Mg at 1.95 Å, 2 Zn at 1.97 Å
O ×2; neighbours 1 Mg at 1.96 Å, 3 Zn at 1.97 Å
Volume 94.1 Å³ per formula unit, formation energy -2.122 eV/atom

TbPt2In
Space group P6_3/mmc (No. 194), 8 atoms in the conventional cell
Cell: a = 4.522 Å, c = 8.904 Å
Tb ×2; neighbours 8 Pt at 2.98–3.02 Å, 6 In at 3.43 Å, 6 Tb at 4.52 Å
In ×2; neighbours 6 Pt at 2.73 Å, 6 Tb at 3.43 Å
Pt ×4; neighbours 3 In at 2.73 Å, 4 Pt at 2.87–3.05 Å, 4 Tb at 2.98–3.02 Å
Volume 78.8 Å³ per formula unit, formation energy -1.003 eV/atom
Same arrangement of atoms: MgLaCu2, YPd2Al, YPt2In, ZrNi2Sb

CeNi4Ga
Space group Cmmm (No. 65), 12 atoms in the conventional cell
Cell: a = 5.023 Å, b = 8.400 Å, c = 4.057 Å
Ce ×2; neighbours 14 Ni at 2.77–3.18 Å, 4 Ga at 3.23 Å, 8 Ce at 4.06–5.02 Å
Ga ×2; neighbours 8 Ni at 2.45–2.48 Å, 4 Ce at 3.23 Å
Ni ×4; neighbours 7 Ni at 2.48–2.86 Å, 2 Ga at 2.48 Å, 3 Ce at 2.77–2.89 Å
Ni ×4; neighbours 2 Ga at 2.45 Å, 6 Ni at 2.48–2.51 Å, 4 Ce at 3.18 Å
Volume 85.6 Å³ per formula unit, formation energy -0.515 eV/atom